# Relaxed crystal structures (calculated, from a machine-learned potential, ±0.05 eV/atom)

### B13H19
Space group P2_1/c (No. 14), 128 atoms in the conventional cell
Cell: a = 9.041 Å, b = 6.353 Å, c = 19.267 Å, β = 97.55 °
B ×4 at 0.7902 0.0534 0.1118; neighbours 3 H at 1.18–1.34 Å, 3 B at 1.74–1.78 Å
B ×4 at 0.7400 0.3090 0.0859; neighbours 3 H at 1.18–1.35 Å, 3 B at 1.73–1.75 Å
B ×4 at 0.8993 0.4680 0.0916; neighbours 3 H at 1.18–1.32 Å, 3 B at 1.75–1.80 Å
B ×4 at 0.9063 0.2038 0.0664; neighbours 1 H at 1.18 Å, 5 B at 1.73–1.85 Å
B ×4 at 0.0512 0.3126 0.1338; neighbours 1 H at 1.38 Å, 6 B at 1.72–1.86 Å
B ×4 at 0.2343 0.3401 0.1003; neighbours 2 H at 1.18–1.31 Å, 4 B at 1.78–1.86 Å
B ×4 at 0.3357 0.1074 0.0860; neighbours 3 H at 1.18–1.34 Å, 3 B at 1.73–1.78 Å
B ×4 at 0.3645 0.9661 0.1643; neighbours 3 H at 1.18–1.34 Å, 3 B at 1.73–1.79 Å
B ×4 at 0.2736 0.1052 0.2274; neighbours 2 H at 1.19–1.31 Å, 4 B at 1.78–1.83 Å
B ×4 at 0.0796 0.1789 0.2120; neighbours 1 H at 1.19 Å, 4 B at 1.72–1.80 Å
B ×4 at 0.9849 0.0411 0.1417; neighbours 2 H at 1.19–1.31 Å, 4 B at 1.74–1.85 Å
B ×4 at 0.3777 0.2381 0.1646; neighbours 1 H at 1.18 Å, 5 B at 1.73–1.83 Å
B ×4 at 0.2119 0.3525 0.1906; neighbours 1 H at 1.19 Å, 5 B at 1.72–1.80 Å
H ×4 at 0.7796 0.4830 0.1241; neighbours 2 B at 1.32–1.35 Å
H ×4 at 0.2846 0.9187 0.1028; neighbours 2 B at 1.34 Å
H ×4 at 0.2496 0.9199 0.1978; neighbours 2 B at 1.31 Å
H ×4 at 0.7078 0.1967 0.1408; neighbours 2 B at 1.34 Å
H ×4 at 0.8670 0.0036 0.1730; neighbours 2 B at 1.31 Å
H ×4 at 0.1981 0.1744 0.0609; neighbours 2 B at 1.31–1.34 Å
H ×4 at 0.9830 0.4973 0.1495; neighbours 2 B at 1.28–1.38 Å
H ×4 at 0.7123 0.9125 0.0900; neighbours 1 B at 1.18 Å
H ×4 at 0.4620 0.8419 0.1756; neighbours 1 B at 1.18 Å
H ×4 at 0.3697 0.8459 0.4524; neighbours 1 B at 1.18 Å
H ×4 at 0.9045 0.6093 0.0525; neighbours 1 B at 1.18 Å
H ×4 at 0.9276 0.1618 0.0087; neighbours 1 B at 1.18 Å
H ×4 at 0.2540 0.4851 0.0640; neighbours 1 B at 1.18 Å
H ×4 at 0.4083 0.0834 0.0400; neighbours 1 B at 1.18 Å
H ×4 at 0.2333 0.9820 0.7193; neighbours 1 B at 1.19 Å
H ×4 at 0.4930 0.1752 0.6803; neighbours 1 B at 1.18 Å
H ×4 at 0.0357 0.6158 0.6207; neighbours 1 B at 1.19 Å
H ×4 at 0.0136 0.2783 0.7597; neighbours 1 B at 1.19 Å
H ×4 at 0.3331 0.4180 0.7855; neighbours 1 B at 1.19 Å
Volume 274.3 Å³ per formula unit, formation energy -0.028 eV/atom

### BH3
Space group P2_1/c (No. 14), 16 atoms in the conventional cell
Cell: a = 4.264 Å, b = 6.163 Å, c = 6.128 Å, β = 116.46 °
B ×4 at 0.3515 0.4575 0.3550; neighbours 4 H at 1.19–1.31 Å, 1 B at 1.74 Å
H ×4 at 0.1080 0.3503 0.3331; neighbours 1 B at 1.19 Å
H ×4 at 0.3980 0.5077 0.1847; neighbours 1 B at 1.19 Å
H ×4 at 0.6385 0.3681 0.5196; neighbours 2 B at 1.31 Å
Volume 36.0 Å³ per formula unit, formation energy -0.040 eV/atom